Relaxed crystal structures (computed, from a machine-learned potential, ±0.05 eV/atom)

### TbAl3
Space group R-3m (No. 166), 60 atoms in the conventional cell
Cell: a = 6.061 Å, c = 35.886 Å
Tb ×3 at 0.0000 0.0000 0.0000; neighbours 12 Al at 3.03–3.05 Å, 8 Tb at 4.24–4.71 Å
Tb ×6 at 0.3333 0.6667 0.7978; neighbours 12 Al at 3.01–3.03 Å, 7 Tb at 4.19–4.71 Å
Tb ×6 at 0.6667 0.3333 0.7334; neighbours 12 Al at 2.97–3.03 Å, 6 Tb at 4.19–4.24 Å
Al ×9 at 0.8333 0.6667 0.6667; neighbours 4 Al at 2.90 Å, 4 Tb at 2.97–3.03 Å
Al ×18 at 0.3295 0.1647 0.8003; neighbours 6 Al at 2.94–3.00 Å, 4 Tb at 2.98–3.03 Å
Al ×18 at 0.6981 0.8491 0.7328; neighbours 6 Al at 2.74–2.94 Å, 4 Tb at 3.02–3.05 Å
Volume 76.1 Å³ per formula unit, formation energy −0.481 eV/atom

### TbAl
Space group Pbcm (No. 57), 16 atoms in the conventional cell
Cell: a = 5.835 Å, b = 11.417 Å, c = 5.591 Å
Tb ×4 at 0.1586 0.5152 0.7500; neighbours 8 Al at 3.06–3.37 Å, 7 Tb at 3.33–3.87 Å
Tb ×4 at 0.3970 0.8319 0.7500; neighbours 8 Al at 3.05–3.51 Å, 7 Tb at 3.33–3.87 Å
Al ×4 at 0.9254 0.7500 0.5000; neighbours 4 Al at 2.72–2.80 Å, 8 Tb at 3.22–3.51 Å
Al ×4 at 0.6574 0.5980 0.7500; neighbours 2 Al at 2.72 Å, 8 Tb at 3.05–3.28 Å
Volume 46.6 Å³ per formula unit, formation energy −0.476 eV/atom